## Rb2ZYCl6 in Fm-3m (No. 225): Z = Cu, Ag and Au (computed, from a machine-learned potential, ±0.03 eV per atom)

Rb2CuYCl6: a 10.251 Å; volume per formula unit 269.3 Å³; formation energy from the elements -21.40 eV per formula unit. Rb2AgYCl6: a 10.550 Å; volume per formula unit 293.5 Å³; formation energy from the elements -21.33 eV per formula unit. Rb2AuYCl6: a 10.562 Å; volume per formula unit 294.6 Å³; formation energy from the elements -19.43 eV per formula unit.

* * *

## Rb2AYI6 in Fm-3m (No. 225): A = Cu, Ag and Au (±0.7 kcal/mol per atom)

compound: Rb2CuYI6, Rb2AgYI6, Rb2AuYI6
a (Å): 11.632, 11.870, 11.834
volume per formula unit (Å³): 393.5, 418.1, 414.3
A–I distance (Å): 2.84, 2.96, 2.94
formation energy from the elements (kcal/mol): -312, -316, -284

* * *

## Rb2LAuCl6 in Fm-3m (No. 225): L = Sc, Y and La

| compound | a (Å) | volume per formula unit (Å³) | formation energy from the elements (kcal/mol) |
| --- | --- | --- | --- |
| Rb2ScAuCl6 | 10.289 | 272.3 | −436 |
| Rb2YAuCl6 | 10.562 | 294.6 | −448 |
| Rb2LaAuCl6 | 10.854 | 319.7 | −439 |

* * *

## Rb2GAuF6 in Fm-3m (No. 225): G = Sc, Ti, V and Fe (±0.03 eV per atom)

compound   a (Å)  G–F distance (Å)  energy of formation (eV per formula unit)
Rb2ScAuF6  8.867  2.00              -29.47
Rb2TiAuF6  9.210  1.86              -26.45
Rb2VAuF6   8.708  1.93              -25.36
Rb2FeAuF6  8.696  1.93              -23.10

* * *

## Rb2LAuI6 in Fm-3m (No. 225): L = Al, Ga, In and Tl

Rb2AlAuI6: a 11.365 Å; L–I distance 2.75 Å; energy of formation -8.84 eV per formula unit. Rb2GaAuI6: a 11.380 Å; L–I distance 2.81 Å; energy of formation -8.02 eV per formula unit. Rb2InAuI6: a 11.605 Å; L–I distance 2.91 Å; energy of formation -8.40 eV per formula unit. Rb2TlAuI6: a 11.702 Å; L–I distance 3.02 Å; energy of formation -7.53 eV per formula unit.

* * *

## Rb2E2S3O12 in P2_13 (No. 198): E = Mn, Fe, Co and Ni (±3 kJ/mol per atom)

compound,a (Å),E–O distance (Å),formation energy (kJ/mol)
Rb2Mn2S3O12,10.153,2.13,-3685
Rb2Fe2S3O12,10.033,2.09,-3372
Rb2Co2S3O12,9.964,2.07,-3289
Rb2Ni2S3O12,9.874,2.03,-3253